Crystal structure (computed, from a machine-learned potential, ±0.05 eV per atom)

Ho2CdIn
Space group Fm-3m (No. 225), 16 atoms in the conventional cell
Cell: a = 7.373 Å
Ho ×8 at 0.7500 0.7500 0.2500; neighbours 4 In at 3.19 Å, 4 Cd at 3.19 Å, 6 Ho at 3.69 Å
Cd ×4 at 0.5000 0.5000 0.5000; neighbours 8 Ho at 3.19 Å
In ×4 at 0.0000 0.0000 0.0000; neighbours 8 Ho at 3.19 Å
Volume 100.2 Å³ per formula unit, formation energy -2.03 eV per formula unit